## Crystal structures (computed, ±1.2 kcal/mol per atom)

Na6Mg3HfP4S2O24
Space group P1 (No. 1), 120 atoms in the conventional cell
Cell: a = 8.837 Å, b = 8.837 Å, c = 21.715 Å, α = 89.54 °, β = 89.66 °, γ = 60.20 °
Na: neighbours 6 to 8 O at 2.26–3.05 Å
Hf: neighbours 6 O at 1.99–2.16 Å
Mg: neighbours 6 O at 1.94–2.31 Å
P: neighbours 4 O at 1.49–1.60 Å
S: neighbours 4 O at 1.44–1.50 Å
O: neighbours 0 to 1 S at 1.44–1.50 Å, 0 to 1 Mg at 1.94–2.31 Å, 0 to 3 Na at 2.26–3.05 Å, 0 to 1 P at 1.49–1.60 Å, 0 to 1 Hf at 1.99–2.16 Å
Volume 490.5 Å³ per formula unit, formation energy -2422 kcal/mol

YbZn2Al
Space group Fm-3m (No. 225), 16 atoms in the conventional cell
Cell: a = 6.601 Å
Yb ×4 at 0.5000 0.0000 0.0000; neighbours 8 Zn at 2.86 Å, 6 Al at 3.30 Å, 12 Yb at 4.67 Å
Al ×4 at 0.0000 0.0000 0.0000; neighbours 8 Zn at 2.86 Å, 6 Yb at 3.30 Å
Zn ×8 at 0.2500 0.2500 0.7500; neighbours 4 Al at 2.86 Å, 4 Yb at 2.86 Å
Volume 71.9 Å³ per formula unit, formation energy -23 kcal/mol
Same arrangement of atoms: MgTbZn2

LaRh2Ni3
Space group P6/mmm (No. 191), 6 atoms in the conventional cell
Cell: a = 5.067 Å, c = 4.157 Å
La ×1 at 0.0000 0.0000 0.0000; neighbours 6 Rh at 2.93 Å, 12 Ni at 3.28 Å, 8 La at 4.16–5.07 Å
Ni ×3 at 0.5000 0.0000 0.5000; neighbours 4 Ni at 2.53 Å, 4 Rh at 2.54 Å, 4 La at 3.28 Å
Rh ×2 at 0.3333 0.6667 0.0000; neighbours 6 Ni at 2.54 Å, 3 Rh at 2.93 Å, 3 La at 2.93 Å
Volume 92.4 Å³ per formula unit, formation energy -34 kcal/mol
Same arrangement of atoms: LaCo2Ni3

MgCo2V2O8
Space group C2/m (No. 12), 26 atoms in the conventional cell
Cell: a = 9.844 Å, b = 5.950 Å, c = 5.754 Å, β = 122.66 °
Mg ×2 at 0.5000 0.0000 0.5000; neighbours 6 O at 2.03–2.11 Å
V ×4 at 0.8768 0.0000 0.6245; neighbours 4 O at 1.70–1.82 Å
Co ×4 at 0.7500 0.7500 0.0000; neighbours 6 O at 2.04–2.12 Å
O ×8 at 0.0047 0.7673 0.2626; neighbours 1 V at 1.70 Å, 1 Mg at 2.11 Å, 1 Co at 2.12 Å
O ×4 at 0.7562 0.5000 0.2471; neighbours 1 V at 1.82 Å, 1 Mg at 2.03 Å, 2 Co at 2.04 Å
O ×4 at 0.7634 0.0000 0.2724; neighbours 1 V at 1.71 Å, 2 Co at 2.11 Å
Volume 141.9 Å³ per formula unit, formation energy -659 kcal/mol

Na3CaMgCr3Si8O24
Space group P2 (No. 3), 40 atoms in the conventional cell
Cell: a = 5.250 Å, b = 8.725 Å, c = 9.482 Å, β = 104.92 °
Na ×1 at 0.5000 0.7969 0.5000; neighbours 8 O at 2.33–2.76 Å
Na ×1 at 0.0000 0.3023 0.0000; neighbours 8 O at 2.39–2.78 Å
Na ×1 at 0.5000 0.6970 0.0000; neighbours 8 O at 2.38–2.72 Å
Ca ×1 at 0.0000 0.1991 0.5000; neighbours 8 O at 2.34–2.71 Å
Mg ×1 at 0.5000 0.4123 0.5000; neighbours 6 O at 2.03–2.08 Å
Cr ×1 at 0.0000 0.9057 0.0000; neighbours 6 O at 1.93–2.04 Å
Cr ×1 at 0.0000 0.5924 0.5000; neighbours 6 O at 1.96–2.04 Å
Cr ×1 at 0.5000 0.0935 0.0000; neighbours 6 O at 1.94–2.05 Å
Si ×2 at 0.3100 0.0902 0.2893; neighbours 4 O at 1.58–1.66 Å
Si ×2 at 0.8094 0.5936 0.7914; neighbours 4 O at 1.60–1.65 Å
Si ×2 at 0.1921 0.9044 0.7103; neighbours 4 O at 1.58–1.66 Å
Si ×2 at 0.6944 0.4109 0.2067; neighbours 4 O at 1.60–1.64 Å
O ×2 at 0.2970 0.2526 0.3603; neighbours 1 Si at 1.58 Å, 1 Mg at 2.03 Å, 1 Ca at 2.34 Å
O ×2 at 0.8045 0.7598 0.8614; neighbours 1 Si at 1.60 Å, 1 Cr at 1.93 Å, 1 Na at 2.38 Å
O ×2 at 0.2007 0.7408 0.6400; neighbours 1 Si at 1.58 Å, 1 Cr at 1.96 Å, 1 Na at 2.35 Å
O ×2 at 0.6938 0.2426 0.1394; neighbours 1 Si at 1.60 Å, 1 Cr at 1.94 Å, 1 Na at 2.39 Å
O ×2 at 0.2276 0.0773 0.1122; neighbours 1 Si at 1.63 Å, 2 Cr at 2.00–2.04 Å, 1 Na at 2.40 Å
O ×2 at 0.7355 0.5856 0.6154; neighbours 1 Si at 1.61 Å, 1 Cr at 1.98 Å, 1 Mg at 2.08 Å, 1 Na at 2.33 Å
O ×2 at 0.2740 0.9201 0.8872; neighbours 1 Si at 1.63 Å, 2 Cr at 2.01–2.05 Å, 1 Na at 2.38 Å
O ×2 at 0.7858 0.4181 0.3839; neighbours 1 Si at 1.63 Å, 1 Cr at 2.04 Å, 1 Mg at 2.08 Å, 1 Ca at 2.34 Å
O ×2 at 0.6044 0.0147 0.3522; neighbours 2 Si at 1.64 Å, 1 Na at 2.50 Å, 1 Ca at 2.71 Å
O ×2 at 0.0972 0.5128 0.8573; neighbours 2 Si at 1.64 Å, 2 Na at 2.41–2.72 Å
O ×2 at 0.9022 0.9857 0.6482; neighbours 2 Si at 1.64–1.66 Å, 1 Ca at 2.46 Å, 1 Na at 2.76 Å
O ×2 at 0.4057 0.4910 0.1497; neighbours 2 Si at 1.63–1.65 Å, 2 Na at 2.42–2.78 Å
Volume 419.7 Å³ per formula unit, formation energy -2758 kcal/mol

Li4Co3Cr3V2O16
Space group Cm (No. 8), 56 atoms in the conventional cell
Cell: a = 9.854 Å, b = 5.702 Å, c = 9.132 Å, β = 90.39 °
Li ×2 at 0.1701 0.5000 0.1047; neighbours 4 O at 1.90–1.96 Å
Li ×2 at 0.4916 0.5000 0.0062; neighbours 4 O at 1.71–1.97 Å
Li ×2 at 0.4928 0.5000 0.5034; neighbours 4 O at 1.72–1.94 Å
Li ×2 at 0.8366 0.5000 0.6003; neighbours 4 O at 1.88–1.93 Å
V ×2 at 0.1666 0.5000 0.4998; neighbours 6 O at 1.80–2.04 Å
V ×2 at 0.8336 0.5000 0.0028; neighbours 6 O at 1.80–2.05 Å
Cr ×4 at 0.0866 0.7418 0.7833; neighbours 6 O at 1.91–2.06 Å
Cr ×2 at 0.6718 0.5000 0.2831; neighbours 6 O at 1.90–2.05 Å
Co ×2 at 0.3282 0.5000 0.7850; neighbours 6 O at 1.87–2.03 Å
Co ×4 at 0.9140 0.7425 0.2853; neighbours 6 O at 1.86–2.02 Å
O ×4 at 0.0853 0.7418 0.4080; neighbours 1 V at 1.80 Å, 1 Li at 1.94 Å, 1 Co at 2.02 Å, 1 Cr at 2.05 Å
O ×2 at 0.0212 0.5000 0.6538; neighbours 1 Li at 1.88 Å, 2 Cr at 1.92 Å, 1 V at 2.01 Å
O ×2 at 0.1700 0.5000 0.8971; neighbours 1 Co at 1.87 Å, 1 Li at 1.90 Å, 2 Cr at 1.91 Å
O ×2 at 0.4966 0.5000 0.6912; neighbours 1 Li at 1.72 Å, 1 Co at 1.87 Å, 2 Cr at 1.91 Å
O ×2 at 0.4960 0.5000 0.1931; neighbours 1 Li at 1.71 Å, 2 Co at 1.88 Å, 1 Cr at 1.91 Å
O ×4 at 0.2437 0.7163 0.6581; neighbours 1 Co at 1.88 Å, 1 Li at 1.93 Å, 1 Cr at 1.94 Å, 1 V at 2.04 Å
O ×2 at 0.6709 0.5000 0.9130; neighbours 1 V at 1.80 Å, 1 Li at 1.97 Å, 2 Cr at 2.06 Å
O ×2 at 0.3258 0.5000 0.4019; neighbours 1 V at 1.81 Å, 1 Li at 1.88 Å, 2 Co at 2.01 Å
O ×4 at 0.7641 0.7209 0.1582; neighbours 1 Co at 1.88 Å, 1 Li at 1.90 Å, 1 Cr at 1.93 Å, 1 V at 2.02 Å
O ×2 at 0.8368 0.5000 0.3929; neighbours 2 Co at 1.86 Å, 1 Li at 1.89 Å, 1 Cr at 1.90 Å
O ×4 at 0.9127 0.7401 0.9070; neighbours 1 V at 1.80 Å, 1 Li at 1.90 Å, 1 Co at 2.03 Å, 1 Cr at 2.06 Å
O ×2 at 0.9789 0.5000 0.1641; neighbours 2 Co at 1.89 Å, 1 Li at 1.96 Å, 1 V at 2.05 Å
Volume 256.5 Å³ per formula unit, formation energy -1331 kcal/mol